Crystal structure (calculated, ±0.03 eV per atom)

MgMn5Cr2O12
Space group P1 (No. 1), 20 atoms in the conventional cell
Cell: a = 4.949 Å, b = 5.108 Å, c = 9.671 Å, α = 83.50 °, β = 75.84 °, γ = 62.73 °
Mg ×1 at 0.8273 0.8796 0.4853; neighbours 6 O at 1.98–2.16 Å
Mn ×1 at 0.0790 0.8420 0.7630; neighbours 6 O at 1.83–2.44 Å, 1 Mn at 2.81 Å
Mn ×1 at 0.0084 0.4472 0.0220; neighbours 6 O at 1.86–2.38 Å
Mn ×1 at 0.5011 0.4980 0.4857; neighbours 6 O at 1.87–2.41 Å
Mn ×1 at 0.4181 0.1597 0.7604; neighbours 6 O at 1.87–2.43 Å, 1 Mn at 2.81 Å
Mn ×1 at 0.5822 0.8502 0.2409; neighbours 6 O at 1.84–2.00 Å
Cr ×1 at 0.2697 0.4717 0.2475; neighbours 6 O at 1.89–2.07 Å
Cr ×1 at 0.7444 0.5072 0.7527; neighbours 6 O at 1.92–2.07 Å
O ×1 at 0.9840 0.7485 0.1258; neighbours 2 Mn at 1.87 Å, 1 Cr at 2.00 Å
O ×1 at 0.2532 0.7776 0.3697; neighbours 2 Mn at 1.87–1.95 Å, 1 Mg at 1.98 Å, 1 Cr at 2.02 Å
O ×1 at 0.1020 0.5711 0.6267; neighbours 3 Mn at 1.96–2.43 Å, 1 Cr at 2.03 Å, 1 Mg at 2.16 Å
O ×1 at 0.3652 0.4713 0.8657; neighbours 3 Mn at 1.87–2.09 Å, 1 Cr at 2.00 Å
O ×1 at 0.3254 0.1547 0.1419; neighbours 2 Mn at 1.84–2.10 Å, 1 Cr at 1.89 Å
O ×1 at 0.5362 0.1605 0.3630; neighbours 1 Cr at 1.98 Å, 2 Mn at 1.98–2.12 Å, 1 Mg at 2.02 Å
O ×1 at 0.4638 0.8408 0.6498; neighbours 3 Mn at 1.95–2.41 Å, 1 Cr at 1.99 Å, 1 Mg at 2.16 Å
O ×1 at 0.7333 0.8035 0.8631; neighbours 3 Mn at 1.83–2.38 Å, 1 Cr at 1.92 Å
O ×1 at 0.6138 0.5449 0.1364; neighbours 2 Mn at 1.86–1.88 Å, 1 Cr at 1.95 Å
O ×1 at 0.8327 0.5677 0.3738; neighbours 2 Mn at 1.89–2.00 Å, 1 Mg at 2.01 Å, 1 Cr at 2.07 Å
O ×1 at 0.7415 0.2169 0.6212; neighbours 3 Mn at 1.94–2.44 Å, 1 Cr at 2.07 Å, 1 Mg at 2.11 Å
O ×1 at 0.0225 0.1921 0.8617; neighbours 3 Mn at 1.90–2.10 Å, 1 Cr at 1.97 Å
Volume 210.7 Å³ per formula unit, formation energy -41.79 eV per formula unit

Mn2CrO4 polymorphs (±7 meV/atom)

A) P-1, 75.7 Å³ per formula unit, energy above the lowest 4 meV/atom; a = 5.911 Å, b = 5.944 Å, c = 10.334 Å, α = 75.4 °, β = 74.1 °, γ = 61.2 °
   Mn: 4 to 6 O at 1.91–2.20 Å
   Cr: 6 O at 1.97–2.01 Å
   O: 2 to 3 Mn at 1.91–2.20 Å, 1 to 2 Cr at 1.97–2.01 Å
B) C2/c, 75.8 Å³ per formula unit, energy above the lowest 0 meV/atom; a = 8.280 Å, b = 8.340 Å, c = 5.985 Å, β = 132.8 °
   Mn: 4 to 6 O at 1.91–2.20 Å
   Cr: 6 O at 1.98–2.01 Å
   O: 2 to 3 Mn at 1.91–2.20 Å, 1 to 2 Cr at 1.98–2.01 Å

MgMn5Cr2O12 polymorphs (±13 kJ/mol)

A) P1, 210.7 Å³ per formula unit, energy above the lowest 0.0 kJ/mol; a = 4.949 Å, b = 5.108 Å, c = 9.671 Å, α = 83.5 °, β = 75.8 °, γ = 62.7 °
   Mg: 6 O at 1.98–2.16 Å
   Mn: 6 O at 1.83–2.44 Å, 0 to 1 Mn at 2.81 Å
   Cr: 6 O at 1.89–2.07 Å
   O: 2 to 3 Mn at 1.83–2.44 Å, 1 Cr at 1.89–2.07 Å, 0 to 1 Mg at 1.98–2.16 Å

B) P1, 209.9 Å³ per formula unit, energy above the lowest 42.6 kJ/mol; a = 5.037 Å, b = 5.063 Å, c = 9.634 Å, α = 77.9 °, β = 84.7 °, γ = 60.9 °
   Mg: 6 O at 2.00–2.19 Å
   Mn: 6 O at 1.84–2.54 Å, 0 to 1 Mn at 2.78 Å
   Cr: 6 O at 1.90–2.06 Å
   O: 2 to 3 Mn at 1.84–2.54 Å, 0 to 1 Mg at 2.00–2.19 Å, 1 Cr at 1.90–2.06 Å

Average voltages against Li, lowest structures at 0 K (±0.16 V)

composition without Li  step                            Li per unit of it  voltage against Li metal (V)
Mn3CrP4O16              Mn3CrP4O16 to Li4Mn3CrP4O16     0 to 4             3.71
Mn3CrP6O24              Li6Mn3CrP6O24 to Li8Mn3CrP6O24  6 to 8             4.06

Li24Mn7Cr5O36 polymorphs (±50 kJ/mol)

A) P1, 589.5 Å³ per formula unit, relative energy 0.0 kJ/mol
   Li: 6 O at 2.00–2.24 Å
   Mn: 6 O at 1.88–1.93 Å, 0 to 1 Mn at 2.81 Å
   Cr: 6 O at 1.83–1.97 Å
   O: 0 to 2 Mn at 1.88–1.93 Å, 0 to 2 Cr at 1.83–1.97 Å, 4 Li at 2.00–2.24 Å
B) P1, 589.7 Å³ per formula unit, relative energy 3.5 kJ/mol
   Li: 6 O at 1.99–2.24 Å
   Mn: 6 O at 1.88–1.93 Å, 0 to 1 Mn at 2.82 Å
   Cr: 6 O at 1.83–1.98 Å
   O: 0 to 2 Mn at 1.88–1.93 Å, 0 to 2 Cr at 1.83–1.98 Å, 4 Li at 1.99–2.24 Å
C) P1, 589.7 Å³ per formula unit, relative energy 7.1 kJ/mol
   Li: 6 O at 1.97–2.21 Å
   Mn: 6 O at 1.87–1.94 Å, 0 to 2 Mn at 2.81 Å
   Cr: 6 O at 1.84–1.96 Å
   O: 0 to 2 Mn at 1.87–1.94 Å, 0 to 2 Cr at 1.84–1.96 Å, 4 Li at 1.97–2.21 Å

Crystal structure (±0.03 eV per atom)

Mn2CrO6
Space group C2/m (No. 12), 18 atoms in the conventional cell
Cell: a = 12.190 Å, b = 2.847 Å, c = 5.520 Å, β = 100.01 °
Mn ×4 at 0.8320 0.5000 0.1671
Cr ×2 at 0.0000 0.0000 0.5000
O ×4 at 0.8398 0.0000 0.3957
O ×4 at 0.6750 0.5000 0.0647
O ×4 at 0.5098 0.0000 0.7317
Volume 94.3 Å³ per formula unit, formation energy -16.06 eV per formula unit

Mn2Cr3O12 polymorphs (±11 kJ/mol)

1) Pbcn, 241.4 Å³ per formula unit, relative energy 9.6 kJ/mol; a = 11.860 Å, b = 8.898 Å, c = 9.150 Å
   Mn: 6 O at 1.87–2.18 Å
   Cr: 4 O at 1.61–1.68 Å
   O: 1 Cr at 1.61–1.68 Å, 1 Mn at 1.87–2.18 Å

2) P2_1/c, 232.2 Å³ per formula unit, relative energy 0.0 kJ/mol; a = 8.777 Å, b = 8.967 Å, c = 14.509 Å, β = 125.6 °
   Mn: 6 O at 1.87–2.26 Å
   Cr: 4 O at 1.61–1.68 Å
   O: 1 Cr at 1.61–1.68 Å, 1 Mn at 1.87–2.26 Å

Li24Mn5Cr7O36 polymorphs (±11 kcal/mol)

1) P1, 591.4 Å³ per formula unit, relative energy 0.9 kcal/mol; a = 4.908 Å, b = 9.533 Å, c = 13.021 Å, α = 97.0 °, β = 100.4 °, γ = 94.7 °
   Li: 6 O at 1.99–2.23 Å
   Mn: 6 O at 1.87–1.93 Å
   Cr: 6 O at 1.82–1.98 Å
   O: 0 to 2 Mn at 1.87–1.93 Å, 0 to 2 Cr at 1.82–1.98 Å, 4 Li at 1.99–2.23 Å

2) P1, 591.0 Å³ per formula unit, relative energy 0.0 kcal/mol; a = 4.901 Å, b = 9.525 Å, c = 13.023 Å, α = 96.9 °, β = 100.1 °, γ = 94.6 °
   Li: 6 O at 2.01–2.28 Å
   Mn: 6 O at 1.88–1.92 Å, 0 to 1 Mn at 2.82 Å
   Cr: 6 O at 1.83–1.98 Å
   O: 0 to 2 Cr at 1.83–1.98 Å, 0 to 2 Mn at 1.88–1.92 Å, 4 Li at 2.01–2.28 Å

3) P1, 591.2 Å³ per formula unit, relative energy 1.9 kcal/mol; a = 4.921 Å, b = 9.538 Å, c = 12.977 Å, α = 96.9 °, β = 100.4 °, γ = 95.0 °
   Li: 6 O at 1.99–2.22 Å
   Mn: 6 O at 1.87–1.93 Å
   Cr: 6 O at 1.83–1.98 Å
   O: 0 to 2 Cr at 1.83–1.98 Å, 0 to 2 Mn at 1.87–1.93 Å, 4 Li at 1.99–2.22 Å

CrMn2Si polymorphs (±3 kJ/mol)

a) Fm-3m, 44.4 Å³ per formula unit, relative energy 0.0 kJ/mol
   Mn: 4 Cr at 2.43 Å, 4 Si at 2.43 Å, 6 Mn at 2.81 Å
   Cr: 8 Mn at 2.43 Å, 6 Si at 2.81 Å
   Si: 8 Mn at 2.43 Å, 6 Cr at 2.81 Å
b) Immm, 47.1 Å³ per formula unit, relative energy 37.4 kJ/mol
   Mn: 4 Cr at 2.45–2.75 Å, 4 Si at 2.48–2.73 Å, 6 Mn at 2.52–3.13 Å
   Cr: 8 Mn at 2.45–2.75 Å, 4 Si at 2.52 Å, 2 Cr at 3.13 Å
   Si: 8 Mn at 2.48–2.73 Å, 4 Cr at 2.52 Å

CrN3O8 polymorphs (±7 meV/atom)

A) Pca2_1, 212.9 Å³ per formula unit, relative energy 0 meV/atom
   Cr: 8 O at 1.92 Å
   O: 1 O at 1.31 Å, 1 Cr at 1.92 Å
B) Cm, 214.4 Å³ per formula unit, relative energy 1 meV/atom
   Cr: 8 O at 1.92 Å
   O: 1 O at 1.31 Å, 1 Cr at 1.92 Å